## Crystal structures (calculated, machine-learned potential, ±0.03 eV per atom)

### La7ScAl8O24
Space group Pm (No. 6), 40 atoms in the conventional cell
Cell: a = 7.545 Å, b = 7.503 Å, c = 7.554 Å, β = 90.10 °
La ×1 at 0.9999 0.5000 0.0036; neighbours 12 O at 2.47–2.85 Å
La ×1 at 0.5077 0.0000 0.0063; neighbours 12 O at 2.49–3.00 Å
La ×1 at 0.5080 0.5000 0.0044; neighbours 12 O at 2.48–3.07 Å
La ×1 at 0.9928 0.0000 0.4831; neighbours 12 O at 2.46–2.91 Å
La ×1 at 0.9981 0.5000 0.4996; neighbours 12 O at 2.53–2.93 Å
La ×1 at 0.4962 0.0000 0.4984; neighbours 12 O at 2.42–3.05 Å
La ×1 at 0.5030 0.5000 0.4960; neighbours 12 O at 2.47–2.86 Å
Sc ×1 at 0.0330 0.0000 0.9257; neighbours 6 O at 2.14–2.33 Å
Al ×2 at 0.2449 0.7535 0.2475; neighbours 6 O at 1.86–1.94 Å
Al ×2 at 0.7525 0.7525 0.2479; neighbours 6 O at 1.86–1.94 Å
Al ×2 at 0.2517 0.7473 0.7494; neighbours 6 O at 1.88–1.93 Å
Al ×2 at 0.7519 0.7514 0.7543; neighbours 6 O at 1.88–1.91 Å
O ×2 at 0.9988 0.7418 0.2655; neighbours 2 Al at 1.86 Å, 3 La at 2.53–2.68 Å
O ×2 at 0.4970 0.7494 0.2419; neighbours 2 Al at 1.90–1.93 Å, 4 La at 2.59–2.70 Å
O ×2 at 0.0014 0.7469 0.7502; neighbours 2 Al at 1.88 Å, 1 Sc at 2.33 Å, 3 La at 2.65–2.77 Å
O ×2 at 0.4995 0.7661 0.7601; neighbours 2 Al at 1.88–1.91 Å, 4 La at 2.56–2.82 Å
O ×1 at 0.2533 0.0000 0.2880; neighbours 2 Al at 1.88 Å, 3 La at 2.42–2.87 Å
O ×1 at 0.2509 0.5000 0.2142; neighbours 2 Al at 1.92 Å, 4 La at 2.47–2.88 Å
O ×1 at 0.7479 0.0000 0.2320; neighbours 2 Al at 1.86 Å, 3 La at 2.49–2.77 Å
O ×1 at 0.7460 0.5000 0.2769; neighbours 2 Al at 1.91 Å, 4 La at 2.47–2.82 Å
O ×1 at 0.2293 0.0000 0.7219; neighbours 2 Al at 1.92 Å, 1 Sc at 2.14 Å, 3 La at 2.53–3.00 Å
O ×1 at 0.2594 0.5000 0.7861; neighbours 2 Al at 1.88 Å, 4 La at 2.49–2.93 Å
O ×1 at 0.7783 0.0000 0.7889; neighbours 2 Al at 1.89 Å, 1 Sc at 2.18 Å, 3 La at 2.62–3.05 Å
O ×1 at 0.7430 0.5000 0.7267; neighbours 2 Al at 1.90 Å, 4 La at 2.51–2.85 Å
O ×2 at 0.2279 0.7969 0.9991; neighbours 2 Al at 1.91–1.93 Å, 1 Sc at 2.19 Å, 3 La at 2.60–3.07 Å
O ×2 at 0.7521 0.7208 0.0021; neighbours 2 Al at 1.87 Å, 3 La at 2.48–2.79 Å
O ×2 at 0.2571 0.7187 0.5021; neighbours 2 Al at 1.88–1.94 Å, 4 La at 2.48–2.91 Å
O ×2 at 0.7416 0.7754 0.5040; neighbours 2 Al at 1.90–1.94 Å, 4 La at 2.50–2.83 Å
Volume 427.6 Å³ per formula unit, formation energy -147.91 eV per formula unit

### Sr2La18AlSi11O52
Space group P1 (No. 1), 84 atoms in the conventional cell
Cell: a = 7.231 Å, b = 9.648 Å, c = 16.785 Å, α = 89.88 °, β = 89.89 °, γ = 89.68 °
Sr: neighbours 9 O at 2.49–3.12 Å
La: neighbours 7 to 9 O at 2.28–3.39 Å
Al: neighbours 4 O at 1.76–1.79 Å
Si: neighbours 4 O at 1.61–1.64 Å
O: neighbours 0 to 1 Si at 1.61–1.64 Å, 2 to 4 La at 2.28–3.39 Å, 0 to 1 Sr at 2.49–3.12 Å, 0 to 1 Al at 1.76–1.79 Å
Volume 1170.9 Å³ per formula unit, formation energy -307.02 eV per formula unit

### SrLa2Al2O7
Space group I4/mmm (No. 139), 24 atoms in the conventional cell
Cell: a = 3.733 Å, c = 20.528 Å
Sr ×2 at 0.0000 0.0000 0.5000; neighbours 12 O at 2.64–2.76 Å
La ×4 at 0.0000 0.0000 0.6800; neighbours 9 O at 2.44–2.67 Å
Al ×4 at 0.0000 0.0000 0.9109; neighbours 6 O at 1.83–2.30 Å
O ×8 at 0.5000 0.0000 0.9009; neighbours 2 Al at 1.88 Å, 2 La at 2.50 Å, 2 Sr at 2.76 Å
O ×4 at 0.0000 0.0000 0.7989; neighbours 1 Al at 2.30 Å, 5 La at 2.44–2.67 Å
O ×2 at 0.5000 0.5000 0.5000; neighbours 2 Al at 1.83 Å, 4 Sr at 2.64 Å
Volume 143.0 Å³ per formula unit, formation energy -43.56 eV per formula unit
Same arrangement of atoms: CaCu2La2O7, SrEu2Al2O7, SrGd2Al2O7

### SrLaAl3O7
Space group Cmm2 (No. 35), 48 atoms in the conventional cell
Cell: a = 11.072 Å, b = 11.164 Å, c = 5.209 Å
Sr ×4 at 0.1609 0.0000 0.4908; neighbours 8 O at 2.53–2.93 Å
La ×4 at 0.0000 0.6637 0.5077; neighbours 8 O at 2.38–2.87 Å
Al ×4 at 0.3571 0.0000 0.0381; neighbours 4 O at 1.73–1.76 Å
Al ×4 at 0.0000 0.8573 0.9618; neighbours 4 O at 1.72–1.77 Å
Al ×4 at 0.7500 0.7500 0.0006; neighbours 4 O at 1.76 Å
O ×8 at 0.2927 0.1261 0.1879; neighbours 2 Al at 1.76 Å, 1 Sr at 2.57 Å, 1 La at 2.87 Å
O ×8 at 0.1240 0.7867 0.8089; neighbours 2 Al at 1.76 Å, 1 La at 2.50 Å, 1 Sr at 2.93 Å
O ×4 at 0.3666 0.0000 0.7059; neighbours 1 Al at 1.73 Å, 1 Sr at 2.54 Å, 2 La at 2.57 Å
O ×4 at 0.0000 0.8514 0.2925; neighbours 1 Al at 1.72 Å, 1 La at 2.38 Å, 2 Sr at 2.65 Å
O ×2 at 0.0000 0.0000 0.8346; neighbours 2 Al at 1.73 Å, 2 Sr at 2.53 Å
O ×2 at 0.0000 0.5000 0.1831; neighbours 2 Al at 1.75 Å, 2 La at 2.49 Å
Volume 161.0 Å³ per formula unit, formation energy -42.93 eV per formula unit

### SrLaAlO4
Space group I4mm (No. 107), 14 atoms in the conventional cell
Cell: a = 3.746 Å, c = 12.474 Å
Sr ×2 at 0.5000 0.5000 0.1419; neighbours 9 O at 2.45–2.66 Å
La ×2 at 0.0000 0.0000 0.3586; neighbours 9 O at 2.44–2.66 Å
Al ×2 at 0.0000 0.0000 0.0062; neighbours 6 O at 1.88–2.09 Å
O ×2 at 0.5000 0.5000 0.3386; neighbours 1 Al at 2.09 Å, 1 Sr at 2.45 Å, 4 La at 2.66 Å
O ×2 at 0.0000 0.0000 0.1629; neighbours 1 Al at 1.96 Å, 1 La at 2.44 Å, 4 Sr at 2.66 Å
O ×4 at 0.0000 0.5000 0.4959; neighbours 2 Al at 1.88 Å, 2 La at 2.54 Å, 2 Sr at 2.61 Å
Volume 87.5 Å³ per formula unit, formation energy -24.92 eV per formula unit
Same arrangement of atoms: SrCaMnO4, SrCoSmO4, SrCoNdO4, SrCoLaO4

### Sr3LaAl3TaO12
Space group P2/m (No. 10), 40 atoms in the conventional cell
Cell: a = 7.601 Å, b = 7.793 Å, c = 7.628 Å, β = 90.46 °
Sr ×2 at 0.5000 0.2616 0.0000; neighbours 12 O at 2.66–2.94 Å
Sr ×2 at 0.0000 0.2536 0.5000; neighbours 12 O at 2.60–2.95 Å
Sr ×2 at 0.5000 0.2535 0.5000; neighbours 12 O at 2.61–2.89 Å
La ×2 at 0.0000 0.2600 0.0000; neighbours 12 O at 2.59–2.92 Å
Ta ×2 at 0.2543 0.0000 0.7491; neighbours 6 O at 1.92–1.98 Å
Al ×2 at 0.7506 0.0000 0.7515; neighbours 6 O at 1.87–1.96 Å
Al ×2 at 0.2498 0.5000 0.7545; neighbours 6 O at 1.86–1.92 Å
Al ×2 at 0.7485 0.5000 0.7548; neighbours 6 O at 1.89–1.96 Å
O ×2 at 0.7240 0.0000 0.9966; neighbours 1 Al at 1.88 Å, 1 Ta at 1.95 Å, 2 Sr at 2.66 Å, 2 La at 2.92 Å
O ×2 at 0.7643 0.5000 0.0018; neighbours 2 Al at 1.86–1.89 Å, 2 La at 2.59 Å, 2 Sr at 2.74 Å
O ×2 at 0.7780 0.0000 0.5046; neighbours 1 Al at 1.90 Å, 1 Ta at 1.95 Å, 4 Sr at 2.60–2.89 Å
O ×2 at 0.7465 0.5000 0.4976; neighbours 2 Al at 1.92–1.96 Å, 4 Sr at 2.68–2.72 Å
O ×4 at 0.2453 0.2537 0.7539; neighbours 1 Al at 1.92 Å, 1 Ta at 1.98 Å, 1 La at 2.66 Å, 3 Sr at 2.68–2.75 Å
O ×4 at 0.7556 0.2508 0.7564; neighbours 2 Al at 1.94 Å, 1 La at 2.62 Å, 3 Sr at 2.70–2.75 Å
O ×2 at 0.9962 0.0000 0.7868; neighbours 1 Al at 1.88 Å, 1 Ta at 1.98 Å, 2 La at 2.60 Å, 2 Sr at 2.95 Å
O ×2 at 0.5057 0.0000 0.7232; neighbours 1 Al at 1.87 Å, 1 Ta at 1.92 Å, 4 Sr at 2.61–2.94 Å
O ×2 at 0.0008 0.5000 0.7350; neighbours 2 Al at 1.90–1.92 Å, 2 Sr at 2.63 Å, 2 La at 2.75 Å
O ×2 at 0.4966 0.5000 0.7387; neighbours 2 Al at 1.88–1.92 Å, 4 Sr at 2.65–2.72 Å
Volume 225.9 Å³ per formula unit, formation energy -67.29 eV per formula unit

* * *

## Mg6LaAl polymorphs (±5 kJ/mol)

1) Pm, 193.9 Å³ per formula unit, energy above the lowest 0.0 kJ/mol
   La: 12 Mg at 3.19–4.16 Å, 2 Al at 3.22 Å, 2 La at 4.89 Å
   Mg: 8 Mg at 3.06–3.28 Å, 1 Al at 3.11 Å, 2 La at 3.42 Å
   Mg: 6 Mg at 2.96–3.28 Å, 1 Al at 3.25 Å, 2 La at 3.31 Å
   Mg: 8 Mg at 3.21–3.40 Å, 2 Al at 3.24–3.26 Å, 2 La at 3.51 Å
   Mg: 2 Al at 2.94 Å, 8 Mg at 3.06–3.35 Å, 2 La at 3.52–4.16 Å
   Mg: 7 Mg at 3.03–3.40 Å, 2 La at 3.21–3.35 Å
   Mg: 9 Mg at 2.96–3.29 Å, 2 La at 3.19–3.35 Å
   Al: 6 Mg at 2.94–3.26 Å, 2 La at 3.22 Å

2) Amm2, 197.2 Å³ per formula unit, energy above the lowest 17.7 kJ/mol
   La: 2 Al at 3.18 Å, 14 Mg at 3.28–4.10 Å, 2 La at 4.88 Å
   Mg: 8 Mg at 2.97–3.45 Å, 1 Al at 3.02 Å, 2 La at 3.52–3.76 Å
   Mg: 2 Al at 2.99 Å, 6 Mg at 3.03–3.24 Å, 2 La at 3.30 Å
   Mg: 8 Mg at 3.21–3.45 Å, 2 Al at 3.21 Å, 4 La at 4.10 Å
   Mg: 8 Mg at 3.06–3.21 Å, 2 La at 3.28 Å
   Al: 8 Mg at 2.99–3.21 Å, 2 La at 3.18 Å

* * *

## MgLa2Al polymorphs (±3 kJ/mol)

a) P4/mmm, 115.5 Å³ per formula unit, energy above the lowest 5.1 kJ/mol
   La: 4 Al at 3.28 Å, 4 Mg at 3.42 Å, 6 La at 3.72–4.18 Å
   Mg: 8 La at 3.42 Å
   Al: 8 La at 3.28 Å
b) Fm-3m, 114.2 Å³ per formula unit, energy above the lowest 0.0 kJ/mol
   La: 4 Mg at 3.33 Å, 4 Al at 3.33 Å, 6 La at 3.85 Å
   Mg: 8 La at 3.33 Å
   Al: 8 La at 3.33 Å
c) Amm2, 114.5 Å³ per formula unit, energy above the lowest 5.4 kJ/mol
   La: 4 Mg at 3.34 Å, 4 Al at 3.34 Å, 6 La at 3.82–3.88 Å
   Mg: 8 La at 3.34 Å
   Al: 8 La at 3.34 Å